Crystal structures (calculated, ±0.03 eV/atom)

PrHfO4
Space group I4_1md (No. 109), 48 atoms in the conventional cell
Cell: a = 7.360 Å, c = 10.499 Å
Pr ×8 at 0.7513 0.0000 0.1271
Hf ×8 at 0.7548 0.5000 0.1239
O ×4 at 0.5000 0.0000 0.7581
O ×16 at 0.2594 0.2600 0.2364
O ×4 at 0.5000 0.5000 0.7608
O ×4 at 0.0000 0.0000 0.7724
O ×4 at 0.5000 0.5000 0.0255
Volume 71.1 Å³ per formula unit, formation energy -3.517 eV/atom
Same arrangement of atoms: HfZrO4, CeZrO4

PrHfO4
Space group C2/c (No. 15), 24 atoms in the conventional cell
Cell: a = 7.139 Å, b = 10.770 Å, c = 5.178 Å, β = 132.01 °
Pr ×4 at 0.0000 0.1334 0.7500
Hf ×4 at 0.0000 0.6035 0.7500
O ×8 at 0.6846 0.2226 0.6826
O ×8 at 0.2428 0.5233 0.2370
Volume 73.9 Å³ per formula unit, formation energy -3.520 eV/atom

PrHfO3
Space group Pnma (No. 62), 20 atoms in the conventional cell
Cell: a = 5.855 Å, b = 7.984 Å, c = 5.701 Å
Pr ×4 at 0.0716 0.7500 0.9871
Hf ×4 at 0.0000 0.5000 0.5000
O ×4 at 0.0292 0.2500 0.6092
O ×8 at 0.1994 0.0506 0.1945
Volume 66.6 Å³ per formula unit, formation energy -3.469 eV/atom

PrHfO3
Space group Pm-3m (No. 221), 5 atoms in the conventional cell
Cell: a = 4.111 Å
Pr ×1 at 0.5000 0.5000 0.5000
Hf ×1 at 0.0000 0.0000 0.0000
O ×3 at 0.0000 0.0000 0.5000
Volume 69.5 Å³ per formula unit, formation energy -3.397 eV/atom
Same arrangement of atoms: LiBeO3, CsCdBr3, CsCaF3, CsRuO3

Rb2Hf2O5
Space group P4/mmm (No. 123), 9 atoms in the conventional cell
Cell: a = 4.039 Å, c = 8.950 Å
Rb ×1 at 0.0000 0.0000 0.0000
Rb ×1 at 0.0000 0.0000 0.5000
Hf ×2 at 0.5000 0.5000 0.2778
O ×4 at 0.5000 0.0000 0.2336
O ×1 at 0.5000 0.5000 0.5000
Volume 146.0 Å³ per formula unit, formation energy -3.016 eV/atom
Same arrangement of atoms: Rb2Zr2O5, Cs2U2O5, Cs2Tc2O5

Hf9Re4O3
Space group P6_3/mmc (No. 194), 32 atoms in the conventional cell
Cell: a = 8.422 Å, c = 8.458 Å
Hf ×6 at 0.9051 0.4526 0.7500
Hf ×12 at 0.4042 0.2021 0.0621
Re ×6 at 0.2193 0.1097 0.7500
Re ×2 at 0.0000 0.0000 0.5000
O ×6 at 0.0000 0.5000 0.5000
Volume 259.8 Å³ per formula unit, formation energy -1.286 eV/atom
Same arrangement of atoms: Zr9Re4O3, Hf9W4O3, Zr9W4O3, Hf9Mo4O3